Crystal structures (calculated, machine-learned potential, ±0.04 eV per atom)

USe2O9
Space group P1 (No. 1), 24 atoms in the conventional cell
Cell: a = 6.638 Å, b = 7.775 Å, c = 7.935 Å, α = 94.97 °, β = 98.11 °, γ = 97.69 °
U ×1; neighbours 7 O at 1.76–2.64 Å
U ×1; neighbours 7 O at 1.77–2.56 Å
Se ×1; neighbours 3 O at 1.64–1.85 Å
Se ×1; neighbours 3 O at 1.63–1.84 Å
Se ×1; neighbours 4 O at 1.59–1.74 Å
Se ×1; neighbours 4 O at 1.59–1.74 Å
O ×1; neighbours 1 U at 1.76 Å
O ×1; neighbours 1 U at 1.76 Å
O ×1; neighbours 1 U at 1.77 Å
O ×1; neighbours 1 U at 1.77 Å
O ×1; neighbours 1 U at 2.64 Å
O ×1; neighbours 1 U at 2.56 Å
O ×1; neighbours 1 Se at 1.64 Å, 1 U at 2.31 Å
O ×1; neighbours 1 Se at 1.63 Å, 1 U at 2.30 Å
O ×1; neighbours 1 Se at 1.62 Å, 1 U at 2.35 Å
O ×1; neighbours 1 Se at 1.63 Å, 1 U at 2.36 Å
O ×1; neighbours 1 Se at 1.66 Å, 1 U at 2.36 Å
O ×1; neighbours 1 Se at 1.68 Å, 1 U at 2.37 Å
O ×1; neighbours 1 Se at 1.63 Å, 1 U at 2.41 Å
O ×1; neighbours 1 Se at 1.63 Å, 1 U at 2.40 Å
O ×1; neighbours 2 Se at 1.74–1.85 Å
O ×1; neighbours 2 Se at 1.74–1.84 Å
O ×1; neighbours 1 Se at 1.59 Å
O ×1; neighbours 1 Se at 1.59 Å
Volume 199.7 Å³ per formula unit, formation energy −15.26 eV per formula unit

---

USeO6
Space group P2_1/c (No. 14), 32 atoms in the conventional cell
Cell: a = 6.858 Å, b = 5.513 Å, c = 13.267 Å, β = 103.85 °
U ×4; neighbours 7 O at 1.76–2.47 Å
Se ×4; neighbours 4 O at 1.62 Å
O ×4; neighbours 2 U at 1.82–2.47 Å
O ×4; neighbours 1 Se at 1.64 Å, 1 U at 2.35 Å
O ×4; neighbours 1 U at 1.76 Å
O ×4; neighbours 1 Se at 1.63 Å, 1 U at 2.36 Å
O ×4; neighbours 1 Se at 1.62 Å, 1 U at 2.29 Å
O ×4; neighbours 1 Se at 1.62 Å, 1 U at 2.33 Å
Volume 121.8 Å³ per formula unit, formation energy −16.11 eV per formula unit

---

Yb2USe3O2
Space group I4mm (No. 107), 16 atoms in the conventional cell
Cell: a = 3.847 Å, c = 21.582 Å
Yb ×2; neighbours 6 Se at 2.73–2.85 Å
Yb ×2; neighbours 4 O at 2.30 Å, 4 Se at 3.03 Å
U ×2; neighbours 4 O at 2.26 Å, 5 Se at 3.07–3.78 Å
Se ×2; neighbours 5 Yb at 2.74–3.03 Å, 1 U at 3.78 Å
Se ×2; neighbours 1 Yb at 2.85 Å, 4 U at 3.07 Å
Se ×2; neighbours 4 Yb at 2.73 Å
O ×4; neighbours 2 U at 2.26 Å, 2 Yb at 2.30 Å
Volume 159.7 Å³ per formula unit, formation energy −20.85 eV per formula unit
Same arrangement of atoms: Y2US3O2, Er2US3O2

---

V2Se3O11
Space group P2_1/c (No. 14), 64 atoms in the conventional cell
Cell: a = 14.881 Å, b = 6.334 Å, c = 9.118 Å, β = 93.65 °
V ×4; neighbours 6 O at 1.57–2.62 Å
V ×4; neighbours 6 O at 1.59–2.25 Å
Se ×4; neighbours 3 O at 1.70–1.72 Å
Se ×4; neighbours 3 O at 1.67–1.73 Å
Se ×4; neighbours 3 O at 1.69–1.73 Å
O ×4; neighbours 1 V at 1.59 Å
O ×4; neighbours 1 Se at 1.71 Å, 1 V at 1.88 Å
O ×4; neighbours 1 Se at 1.70 Å, 1 V at 1.96 Å
O ×4; neighbours 1 Se at 1.72 Å, 1 V at 1.91 Å
O ×4; neighbours 1 Se at 1.72 Å, 1 V at 1.89 Å
O ×4; neighbours 1 Se at 1.67 Å, 1 V at 2.25 Å
O ×4; neighbours 1 Se at 1.73 Å, 2 V at 1.92–2.62 Å
O ×4; neighbours 1 Se at 1.70 Å, 1 V at 1.92 Å
O ×4; neighbours 1 Se at 1.69 Å, 1 V at 1.92 Å
O ×4; neighbours 1 V at 1.57 Å
O ×4; neighbours 1 Se at 1.73 Å, 1 V at 1.88 Å
Volume 214.4 Å³ per formula unit, formation energy −23.85 eV per formula unit